Relaxed crystal structure (calculated, from a machine-learned potential, ±3 kJ/mol per atom)

GdTmO3
Space group Pnma (No. 62), 20 atoms in the conventional cell
Cell: a = 5.918 Å, b = 8.296 Å, c = 5.648 Å
Gd ×4 at 0.0557 0.2500 0.9807; neighbours 8 O at 2.26–3.05 Å
Tm ×4 at 0.0000 0.0000 0.5000; neighbours 6 O at 2.19–2.27 Å
O ×4 at 0.0732 0.7500 0.6432; neighbours 2 Gd at 2.26–2.38 Å, 2 Tm at 2.27 Å
O ×8 at 0.1911 0.5760 0.1875; neighbours 2 Tm at 2.19–2.20 Å, 3 Gd at 2.26–3.05 Å
Volume 69.3 Å³ per formula unit, formation energy −1844 kJ/mol